# Relaxed crystal structures (calculated, from a machine-learned potential, ±0.7 kcal/mol per atom)

### Ba3TbB9O18
Space group P6_3/m (No. 176), 62 atoms in the conventional cell
Cell: a = 7.183 Å, c = 16.791 Å
Ba ×4 at 0.3333 0.6667 0.3692; neighbours 9 O at 2.70–2.98 Å
Ba ×2 at 0.0000 0.0000 0.2500; neighbours 12 O at 2.73–3.31 Å
Tb ×2 at 0.0000 0.0000 0.5000; neighbours 6 O at 2.28 Å
B ×12 at 0.8368 0.2866 0.4165; neighbours 3 O at 1.32–1.40 Å
B ×6 at 0.6215 0.1160 0.2500; neighbours 3 O at 1.32–1.41 Å
O ×6 at 0.8332 0.2905 0.2500; neighbours 2 B at 1.40 Å, 1 Ba at 2.88 Å
O ×6 at 0.3314 0.4139 0.2500; neighbours 1 B at 1.32 Å, 3 Ba at 2.70–2.73 Å
O ×12 at 0.9992 0.2488 0.4157; neighbours 1 B at 1.32 Å, 1 Tb at 2.28 Å, 2 Ba at 2.86–3.31 Å
O ×12 at 0.6216 0.1231 0.4177; neighbours 2 B at 1.40 Å, 1 Ba at 2.98 Å
Volume 375.1 Å³ per formula unit, formation energy -2179 kcal/mol
Same arrangement of atoms: Ba3YB9O18, Ba3BiB9O18, Ba3DyB9O18, Ba3NdB9O18

---

### BaTiB2O6
Space group R-3 (No. 148), 30 atoms in the conventional cell
Cell: a = 5.009 Å, c = 16.333 Å
Ba ×3 at 0.0000 0.0000 0.0000; neighbours 12 O at 2.76–3.17 Å
Ti ×3 at 0.6667 0.3333 0.8333; neighbours 6 O at 1.94 Å
B ×6 at 0.3333 0.6667 0.9004; neighbours 3 O at 1.37 Å
O ×18 at 0.0231 0.4623 0.9035; neighbours 1 B at 1.37 Å, 1 Ti at 1.94 Å, 2 Ba at 2.76–3.17 Å
Volume 118.3 Å³ per formula unit, formation energy -717 kcal/mol

---

### Ba3TmB3O9
Space group P6_3cm (No. 185), 96 atoms in the conventional cell
Cell: a = 9.365 Å, c = 17.447 Å
Ba ×6 at 0.6791 0.0000 0.3684; neighbours 9 O at 2.69–2.87 Å
Ba ×6 at 0.6549 0.0000 0.1280; neighbours 9 O at 2.64–2.91 Å
Ba ×4 at 0.6667 0.3333 0.7721; neighbours 9 O at 2.74–3.00 Å
Ba ×2 at 0.0000 0.0000 0.2188; neighbours 9 O at 2.75–2.91 Å
Tm ×4 at 0.6667 0.3333 0.4954; neighbours 6 O at 2.19–2.23 Å
Tm ×2 at 0.0000 0.0000 0.0012; neighbours 6 O at 2.21 Å
B ×6 at 0.6598 0.0000 0.9188; neighbours 3 O at 1.38 Å
B ×6 at 0.6672 0.0000 0.7475; neighbours 3 O at 1.38 Å
B ×6 at 0.6736 0.0000 0.5735; neighbours 3 O at 1.38 Å
O ×6 at 0.8063 0.0000 0.9289; neighbours 1 B at 1.38 Å, 1 Tm at 2.21 Å, 2 Ba at 2.83 Å
O ×12 at 0.1475 0.4868 0.4134; neighbours 1 B at 1.38 Å, 1 Tm at 2.23 Å, 3 Ba at 2.86–3.00 Å
O ×6 at 0.5194 0.0000 0.7472; neighbours 1 B at 1.38 Å, 4 Ba at 2.64–2.82 Å
O ×12 at 0.1478 0.3329 0.2481; neighbours 1 B at 1.38 Å, 4 Ba at 2.69–2.76 Å
O ×12 at 0.1470 0.4732 0.0688; neighbours 1 B at 1.38 Å, 1 Tm at 2.19 Å, 2 Ba at 2.86 Å
O ×6 at 0.8196 0.0000 0.5833; neighbours 1 B at 1.38 Å, 1 Tm at 2.21 Å, 3 Ba at 2.91 Å
Volume 220.9 Å³ per formula unit, formation energy -1211 kcal/mol
Same arrangement of atoms: Ba3LuB3O9, Ba3HoB3O9, Ba3ErB3O9, Ba3YB3O9

---

### Ba3Y2B6O15
Space group Ia-3 (No. 206), 208 atoms in the conventional cell
Cell: a = 14.219 Å
Ba ×24 at 0.7500 0.6316 0.0000; neighbours 9 O at 2.72–3.01 Å
Y ×8 at 0.5000 0.5000 0.5000; neighbours 6 O at 2.27 Å
Y ×8 at 0.2500 0.2500 0.7500; neighbours 6 O at 2.25 Å
B ×48 at 0.3078 0.3881 0.5639; neighbours 3 O at 1.36–1.40 Å
O ×48 at 0.3486 0.4717 0.5409; neighbours 1 B at 1.36 Å, 1 Y at 2.27 Å, 2 Ba at 2.73–3.01 Å
O ×24 at 0.2500 0.3404 0.5000; neighbours 2 B at 1.40 Å, 1 Ba at 2.97 Å
O ×48 at 0.3240 0.3449 0.6474; neighbours 1 B at 1.36 Å, 1 Y at 2.25 Å, 2 Ba at 2.72–2.85 Å
Volume 359.4 Å³ per formula unit, formation energy -1943 kcal/mol

---

### Ba3YB9O18
Space group P6_3/m (No. 176), 62 atoms in the conventional cell
Cell: a = 7.177 Å, c = 16.704 Å
Ba ×4 at 0.3333 0.6667 0.8699; neighbours 9 O at 2.70–2.98 Å
Ba ×2 at 0.0000 0.0000 0.7500; neighbours 12 O at 2.72–3.30 Å
Y ×2 at 0.0000 0.0000 0.5000; neighbours 6 O at 2.26 Å
B ×12 at 0.2854 0.8363 0.4172; neighbours 3 O at 1.32–1.40 Å
B ×6 at 0.5055 0.8842 0.2500; neighbours 3 O at 1.32–1.41 Å
O ×12 at 0.2467 0.9981 0.0832; neighbours 1 B at 1.32 Å, 1 Y at 2.26 Å, 2 Ba at 2.87–3.30 Å
O ×12 at 0.8774 0.3795 0.9182; neighbours 2 B at 1.40 Å, 1 Ba at 2.98 Å
O ×6 at 0.9172 0.5858 0.2500; neighbours 1 B at 1.32 Å, 3 Ba at 2.70–2.72 Å
O ×6 at 0.4570 0.2903 0.7500; neighbours 2 B at 1.40 Å, 1 Ba at 2.88 Å
Volume 372.6 Å³ per formula unit, formation energy -2187 kcal/mol
Same arrangement of atoms: Ba3HoB9O18, Ba3SmB9O18, Ba3TbB9O18, Ba3LuB9O18

---

### Ba2ZnB6O12
Space group P-1 (No. 2), 42 atoms in the conventional cell
Cell: a = 7.132 Å, b = 7.171 Å, c = 11.669 Å, α = 96.63 °, β = 94.51 °, γ = 119.76 °
Ba ×2 at 0.3464 0.6823 0.0536; neighbours 9 O at 2.72–3.04 Å
Ba ×2 at 0.2596 0.5768 0.7067; neighbours 10 O at 2.66–3.60 Å
Zn ×2 at 0.8892 0.8586 0.5841; neighbours 4 O at 1.88–2.11 Å
B ×2 at 0.7473 0.4250 0.6239; neighbours 3 O at 1.33–1.40 Å
B ×2 at 0.2519 0.0806 0.1247; neighbours 3 O at 1.32–1.40 Å
B ×2 at 0.3814 0.9561 0.3674; neighbours 3 O at 1.32–1.40 Å
B ×2 at 0.3642 0.1749 0.6223; neighbours 3 O at 1.35–1.39 Å
B ×2 at 0.9973 0.2183 0.1305; neighbours 3 O at 1.32–1.40 Å
B ×2 at 0.1376 0.1721 0.8706; neighbours 3 O at 1.32–1.40 Å
O ×2 at 0.1603 0.1389 0.5966; neighbours 1 B at 1.35 Å, 2 Zn at 1.96–2.11 Å, 1 Ba at 2.95 Å
O ×2 at 0.4077 0.0105 0.6352; neighbours 2 B at 1.38–1.40 Å, 1 Ba at 2.99 Å
O ×2 at 0.2133 0.7449 0.3657; neighbours 2 B at 1.39 Å, 1 Ba at 2.96 Å
O ×2 at 0.4624 0.6135 0.3682; neighbours 2 B at 1.39 Å, 1 Ba at 3.04 Å
O ×2 at 0.4489 0.1104 0.1194; neighbours 1 B at 1.32 Å, 3 Ba at 2.67–2.77 Å
O ×2 at 0.0364 0.6171 0.8726; neighbours 1 B at 1.32 Å, 3 Ba at 2.68–2.79 Å
O ×2 at 0.8310 0.0071 0.1366; neighbours 2 B at 1.40 Å, 1 Ba at 3.04 Å
O ×2 at 0.6949 0.6301 0.1275; neighbours 1 B at 1.32 Å, 3 Ba at 2.66–2.78 Å
O ×2 at 0.9091 0.6114 0.6038; neighbours 1 B at 1.33 Å, 1 Zn at 1.88 Å, 2 Ba at 2.82–3.60 Å
O ×2 at 0.2077 0.2504 0.1280; neighbours 2 B at 1.40 Å, 1 Ba at 3.01 Å
O ×2 at 0.0749 0.8706 0.1244; neighbours 2 B at 1.40 Å, 1 Ba at 2.97 Å
O ×2 at 0.3585 0.1292 0.3752; neighbours 1 B at 1.32 Å, 1 Zn at 1.91 Å, 1 Ba at 2.82 Å
Volume 254.1 Å³ per formula unit, formation energy -1380 kcal/mol

---

### Ba2ZnB2O6
Space group Pca2_1 (No. 29), 88 atoms in the conventional cell
Cell: a = 14.943 Å, b = 8.685 Å, c = 10.129 Å
Ba ×4 at 0.3861 0.1327 0.6264; neighbours 9 O at 2.61–3.36 Å
Ba ×4 at 0.1137 0.2089 0.6758; neighbours 7 O at 2.56–3.50 Å
Ba ×4 at 0.0979 0.6881 0.4145; neighbours 8 O at 2.62–3.57 Å
Ba ×4 at 0.1190 0.6733 0.8896; neighbours 8 O at 2.67–3.47 Å
Zn ×4 at 0.2888 0.5043 0.6495; neighbours 4 O at 1.94–1.97 Å
Zn ×4 at 0.2740 0.0112 0.9025; neighbours 4 O at 1.93–1.95 Å
B ×4 at 0.7648 0.6551 0.9117; neighbours 3 O at 1.38 Å
B ×4 at 0.5121 0.5576 0.1722; neighbours 3 O at 1.37–1.40 Å
B ×4 at 0.2513 0.8393 0.1576; neighbours 3 O at 1.38 Å
B ×4 at 0.9863 0.9912 0.9201; neighbours 3 O at 1.37–1.39 Å
O ×4 at 0.7664 0.6590 0.7760; neighbours 1 B at 1.38 Å, 1 Zn at 1.94 Å, 2 Ba at 2.75–2.96 Å
O ×4 at 0.2746 0.4804 0.9810; neighbours 1 B at 1.38 Å, 1 Zn at 1.96 Å, 3 Ba at 2.71–3.50 Å
O ×4 at 0.0987 0.9974 0.3640; neighbours 1 B at 1.39 Å, 1 Zn at 1.95 Å, 2 Ba at 2.69–2.73 Å
O ×4 at 0.7340 0.2948 0.2262; neighbours 1 B at 1.38 Å, 1 Zn at 1.94 Å, 2 Ba at 2.76–2.79 Å
O ×4 at 0.9129 0.5327 0.5928; neighbours 1 B at 1.40 Å, 1 Zn at 1.97 Å, 3 Ba at 2.77–3.57 Å
O ×4 at 0.7468 0.7899 0.4813; neighbours 1 B at 1.38 Å, 1 Zn at 1.93 Å, 2 Ba at 2.64–2.80 Å
O ×4 at 0.4677 0.6968 0.1598; neighbours 1 B at 1.38 Å, 3 Ba at 2.66 Å
O ×4 at 0.0442 0.1090 0.8909; neighbours 1 B at 1.37 Å, 3 Ba at 2.56–2.77 Å
O ×4 at 0.5098 0.1238 0.0058; neighbours 1 B at 1.37 Å, 3 Ba at 2.63–2.98 Å
O ×4 at 0.7731 0.0289 0.2262; neighbours 1 B at 1.38 Å, 1 Zn at 1.95 Å, 3 Ba at 2.72–3.47 Å
O ×4 at 0.4820 0.4501 0.2607; neighbours 1 B at 1.37 Å, 3 Ba at 2.62–2.78 Å
O ×4 at 0.2452 0.8427 0.0220; neighbours 1 B at 1.38 Å, 1 Zn at 1.95 Å, 3 Ba at 2.74–3.36 Å
Volume 164.3 Å³ per formula unit, formation energy -728 kcal/mol

---

### BaZrB2O6
Space group R-3c (No. 167), 60 atoms in the conventional cell
Cell: a = 5.146 Å, c = 33.839 Å
Ba ×6 at 0.0000 0.0000 0.7500; neighbours 12 O at 2.76–3.29 Å
Zr ×6 at 0.3333 0.6667 0.6667; neighbours 6 O at 2.08 Å
B ×12 at 0.6667 0.3333 0.9642; neighbours 3 O at 1.37 Å
O ×36 at 0.5437 0.5777 0.7967; neighbours 1 B at 1.37 Å, 1 Zr at 2.08 Å, 2 Ba at 2.76–3.29 Å
Volume 129.4 Å³ per formula unit, formation energy -755 kcal/mol
Same arrangement of atoms: BaHfB2O6, BaMgC2O6

---

# Relaxed crystal structures (±0.05 eV per atom)

BaRh2B2
Space group I4/mmm (No. 139), 10 atoms in the conventional cell
Cell: a = 3.902 Å, c = 11.224 Å
Ba ×2 at 0.0000 0.0000 0.0000
B ×4 at 0.5000 0.5000 0.1812
Rh ×4 at 0.0000 0.5000 0.2500
Volume 85.5 Å³ per formula unit, formation energy −2.33 eV per formula unit

BaB2S4
Space group Cc (No. 9), 28 atoms in the conventional cell
Cell: a = 6.614 Å, b = 15.634 Å, c = 6.012 Å, β = 111.26 °
Ba ×4 at 0.4531 0.6538 0.0352
B ×4 at 0.0282 0.5200 0.4436
B ×4 at 0.2642 0.8662 0.1274
S ×4 at 0.2091 0.5145 0.2588
S ×4 at 0.4387 0.8625 0.9516
S ×4 at 0.5674 0.7167 0.5734
S ×4 at 0.2641 0.9528 0.3279
Volume 144.9 Å³ per formula unit, formation energy −8.34 eV per formula unit